Crystal structures (computed, machine-learned potential, ±5 kJ/mol per atom)

### MgFe2H2O4
Space group P1 (No. 1), 9 atoms in the conventional cell
Cell: a = 3.115 Å, b = 5.356 Å, c = 5.465 Å, α = 101.61 °, β = 94.00 °, γ = 102.78 °
Mg ×1 at 0.4786 0.8996 0.9786; neighbours 6 O at 2.08–2.17 Å
Fe ×1 at 0.2541 0.2737 0.5447; neighbours 4 O at 1.93–2.20 Å
Fe ×1 at 0.8311 0.7561 0.4419; neighbours 4 O at 1.97–2.05 Å
H ×1 at 0.8100 0.4979 0.9736; neighbours 1 O at 0.96 Å
H ×1 at 0.1762 0.2853 0.0311; neighbours 1 O at 0.96 Å
O ×1 at 0.6234 0.0730 0.3649; neighbours 3 Fe at 1.93–2.09 Å, 1 Mg at 2.10 Å
O ×1 at 0.3095 0.6505 0.6204; neighbours 3 Fe at 1.94–1.99 Å, 1 Mg at 2.09 Å
O ×1 at 0.0763 0.1400 0.8876; neighbours 1 H at 0.96 Å, 2 Mg at 2.09–2.17 Å, 1 Fe at 2.20 Å
O ×1 at 0.8993 0.6739 0.0738; neighbours 1 H at 0.96 Å, 1 Fe at 2.01 Å, 2 Mg at 2.08–2.10 Å
Volume 86.5 Å³ per formula unit, formation energy -1412 kJ/mol

### Co3O4F2
Space group P-1 (No. 2), 18 atoms in the conventional cell
Cell: a = 5.258 Å, b = 5.260 Å, c = 6.663 Å, α = 74.35 °, β = 74.96 °, γ = 75.18 °
Co ×1 at 0.5000 0.5000 0.5000; neighbours 4 O at 1.83–1.88 Å, 2 F at 2.05 Å
Co ×1 at 0.5000 0.5000 0.0000; neighbours 4 O at 1.86 Å, 2 F at 1.98 Å
Co ×2 at 0.8591 0.8110 0.6669; neighbours 5 O at 1.83–1.90 Å, 1 F at 1.93 Å
Co ×2 at 0.8397 0.8124 0.1754; neighbours 3 O at 1.81–1.83 Å, 3 F at 1.93–2.06 Å
O ×2 at 0.6112 0.5923 0.7039; neighbours 3 Co at 1.83–1.88 Å
O ×2 at 0.2508 0.2895 0.0332; neighbours 3 Co at 1.82–1.90 Å
O ×2 at 0.9284 0.9335 0.3722; neighbours 3 Co at 1.81–1.88 Å
O ×2 at 0.1469 0.5296 0.6600; neighbours 3 Co at 1.83–1.88 Å
F ×2 at 0.2062 0.8237 0.9918; neighbours 3 Co at 1.93–2.00 Å
F ×2 at 0.5569 0.1107 0.6720; neighbours 3 Co at 1.93–2.06 Å
Volume 84.0 Å³ per formula unit, formation energy -1154 kJ/mol

### Cs2NdN5O17
Space group C2/c (No. 15), 100 atoms in the conventional cell
Cell: a = 11.384 Å, b = 8.456 Å, c = 16.861 Å, β = 101.20 °
Cs ×8 at 0.8435 0.5487 0.5781; neighbours 12 O at 3.02–4.01 Å
Nd ×4 at 0.0000 0.0624 0.7500; neighbours 12 O at 2.33–3.31 Å
N ×4 at 0.0000 0.4127 0.7500; neighbours 3 O at 1.22–1.27 Å
N ×8 at 0.7821 0.5216 0.8546; neighbours 3 O at 1.20–1.39 Å
N ×8 at 0.9653 0.1386 0.9174; neighbours 3 O at 1.22–1.27 Å
O ×4 at 0.0000 0.5570 0.7500; neighbours 1 N at 1.22 Å, 2 Cs at 3.09 Å
O ×8 at 0.0928 0.3342 0.7442; neighbours 1 N at 1.27 Å, 1 Nd at 2.54 Å, 2 Cs at 3.46–4.01 Å
O ×8 at 0.8772 0.5457 0.8990; neighbours 1 N at 1.21 Å, 2 Cs at 3.13–3.22 Å
O ×8 at 0.7349 0.5941 0.7954; neighbours 1 N at 1.20 Å, 1 Nd at 2.65 Å
O ×8 at 0.7210 0.3937 0.8791; neighbours 1 N at 1.39 Å, 1 O at 1.40 Å, 2 Cs at 3.13–3.41 Å, 1 Nd at 3.31 Å
O ×8 at 0.0597 0.1848 0.8956; neighbours 1 N at 1.26 Å, 1 Nd at 2.63 Å, 1 Cs at 3.27 Å
O ×8 at 0.9420 0.1744 0.9829; neighbours 1 N at 1.22 Å, 2 Cs at 3.16–3.38 Å
O ×8 at 0.3942 0.5542 0.8676; neighbours 1 N at 1.27 Å, 1 Nd at 2.51 Å, 1 Cs at 3.02 Å
O ×8 at 0.1127 0.8643 0.8256; neighbours 1 O at 1.40 Å, 1 Nd at 2.33 Å, 1 Cs at 3.11 Å
Volume 398.1 Å³ per formula unit, formation energy -2041 kJ/mol

### SrLa7Ga7TiO24
Space group P2_1 (No. 4), 80 atoms in the conventional cell
Cell: a = 5.474 Å, b = 5.503 Å, c = 30.969 Å, β = 90.08 °
Sr ×2 at 0.7591 0.0042 0.4353; neighbours 12 O at 2.49–3.05 Å
La ×2 at 0.7672 0.0024 0.6875; neighbours 12 O at 2.41–3.14 Å
La ×2 at 0.7712 0.0045 0.9375; neighbours 12 O at 2.41–3.15 Å
La ×2 at 0.7726 0.0046 0.1876; neighbours 12 O at 2.41–3.15 Å
La ×2 at 0.2623 0.4963 0.4343; neighbours 12 O at 2.43–3.15 Å
La ×2 at 0.2684 0.4945 0.6871; neighbours 12 O at 2.42–3.16 Å
La ×2 at 0.2729 0.4939 0.1874; neighbours 12 O at 2.41–3.16 Å
La ×2 at 0.2712 0.4941 0.9375; neighbours 12 O at 2.41–3.15 Å
Ti ×2 at 0.7509 0.4991 0.4996; neighbours 6 O at 1.91–1.98 Å
Ga ×2 at 0.7488 0.4984 0.3746; neighbours 6 O at 1.95–2.01 Å
Ga ×2 at 0.7527 0.5020 0.6253; neighbours 6 O at 1.95–2.01 Å
Ga ×2 at 0.7490 0.4986 0.7501; neighbours 6 O at 1.96 Å
Ga ×2 at 0.7500 0.4993 1.0000; neighbours 6 O at 1.97 Å
Ga ×2 at 0.7506 0.4992 0.1250; neighbours 6 O at 1.97 Å
Ga ×2 at 0.7513 0.4999 0.2499; neighbours 6 O at 1.96 Å
Ga ×2 at 0.2505 0.9993 0.1250; neighbours 6 O at 1.97 Å
O ×2 at 0.7536 0.4406 0.5613; neighbours 1 Ti at 1.94 Å, 1 Ga at 2.01 Å, 2 La at 2.45–3.06 Å, 2 Sr at 2.69–2.83 Å
O ×2 at 0.7581 0.4312 0.8125; neighbours 2 Ga at 1.97 Å, 4 La at 2.41–3.10 Å
O ×2 at 0.7585 0.4310 0.0625; neighbours 2 Ga at 1.97 Å, 4 La at 2.41–3.10 Å
O ×2 at 0.7569 0.4332 0.3122; neighbours 2 Ga at 1.96 Å, 4 La at 2.42–3.09 Å
O ×2 at 0.9825 0.7698 0.6173; neighbours 2 Ga at 1.95 Å, 3 La at 2.43–3.07 Å, 1 Sr at 2.61 Å
O ×2 at 0.9789 0.7746 0.5078; neighbours 2 Ti at 1.94–1.98 Å, 2 La at 2.54–3.15 Å, 2 Sr at 2.72–2.84 Å
O ×2 at 0.9730 0.7752 0.7590; neighbours 2 Ga at 1.97 Å, 4 La at 2.45–3.16 Å
O ×2 at 0.9767 0.7725 0.1158; neighbours 2 Ga at 1.97 Å, 4 La at 2.46–3.14 Å
O ×2 at 0.9760 0.7729 0.0092; neighbours 2 Ga at 1.97 Å, 4 La at 2.46–3.15 Å
O ×2 at 0.9757 0.7725 0.8659; neighbours 2 Ga at 1.97 Å, 4 La at 2.46–3.14 Å
O ×2 at 0.9743 0.7752 0.2591; neighbours 2 Ga at 1.97 Å, 4 La at 2.45–3.16 Å
O ×2 at 0.9865 0.7624 0.3666; neighbours 2 Ga at 1.96 Å, 3 La at 2.52–2.97 Å, 1 Sr at 2.80 Å
O ×2 at 0.2553 0.0525 0.5613; neighbours 1 Ti at 1.91 Å, 1 Ga at 2.01 Å, 2 Sr at 2.49–3.02 Å, 2 La at 2.66–2.85 Å
O ×2 at 0.2580 0.0673 0.8125; neighbours 2 Ga at 1.97 Å, 4 La at 2.41–3.10 Å
O ×2 at 0.2586 0.0676 0.0625; neighbours 2 Ga at 1.97 Å, 4 La at 2.41–3.10 Å
O ×2 at 0.2568 0.0642 0.3122; neighbours 2 Ga at 1.96 Å, 4 La at 2.41–3.09 Å
O ×2 at 0.4875 0.7419 0.5074; neighbours 2 Ti at 1.94–1.98 Å, 2 Sr at 2.59–3.05 Å, 2 La at 2.66–2.91 Å
O ×2 at 0.4939 0.7437 0.6174; neighbours 2 Ga at 1.95 Å, 3 La at 2.51–2.99 Å, 1 Sr at 2.51 Å
O ×2 at 0.4757 0.7259 0.8658; neighbours 2 Ga at 1.97 Å, 4 La at 2.46–3.14 Å
O ×2 at 0.4734 0.7240 0.7589; neighbours 2 Ga at 1.97 Å, 4 La at 2.45–3.14 Å
O ×2 at 0.4767 0.7260 0.1158; neighbours 2 Ga at 1.97 Å, 4 La at 2.46–3.15 Å
O ×2 at 0.4760 0.7258 0.0092; neighbours 2 Ga at 1.97 Å, 4 La at 2.46–3.15 Å
O ×2 at 0.4829 0.7354 0.3670; neighbours 2 Ga at 1.97 Å, 3 La at 2.52–2.75 Å, 1 Sr at 2.99 Å
O ×2 at 0.4755 0.7246 0.2591; neighbours 2 Ga at 1.97 Å, 4 La at 2.45–3.15 Å
Volume 466.5 Å³ per formula unit, formation energy -12103 kJ/mol

### Ca3SbN
Space group Cm (No. 8), 10 atoms in the conventional cell
Cell: a = 8.752 Å, b = 8.294 Å, c = 6.027 Å, β = 94.88 °
Ca ×4 at 0.7020 0.2960 0.5911; neighbours 1 N at 2.17 Å, 2 Sb at 3.04–3.21 Å
Ca ×2 at 0.4080 0.0000 0.0028; neighbours 1 N at 2.17 Å, 2 Sb at 3.04–3.20 Å
Sb ×2 at 0.5014 0.0000 0.5002; neighbours 6 Ca at 3.04–3.21 Å
N ×2 at 0.1856 0.0000 0.8133; neighbours 3 Ca at 2.17 Å
Volume 217.9 Å³ per formula unit, formation energy -164 kJ/mol

### RhBi4
Space group Ia-3d (No. 230), 120 atoms in the conventional cell
Cell: a = 14.872 Å
Bi ×96 at 0.7755 0.5981 0.6880; neighbours 2 Rh at 2.83–2.85 Å, 5 Bi at 3.20–3.51 Å
Rh ×24 at 0.2500 0.3750 0.5000; neighbours 8 Bi at 2.83–2.85 Å
Volume 137.0 Å³ per formula unit, formation energy -51 kJ/mol

---

Crystal structures (±6 kJ/mol per atom)

### Zn2Cr3GaSe8
Space group R-3m (No. 166), 42 atoms in the conventional cell
Cell: a = 7.420 Å, c = 18.269 Å
Zn ×6 at 0.0000 0.0000 0.8753
Cr ×9 at 0.8333 0.1667 0.6667
Ga ×3 at 0.6667 0.3333 0.8333
Se ×6 at 0.0000 0.0000 0.7407
Se ×18 at 0.8215 0.1785 0.9213
Volume 290.3 Å³ per formula unit, formation energy -1050 kJ/mol
Same arrangement of atoms: Li2Fe3NbO8, Mg2MnTi3S8, Mg2ScTi3S8, Li2NiCr3O8

### SrAcZn2
Space group Fm-3m (No. 225), 16 atoms in the conventional cell
Cell: a = 7.760 Å
Sr ×4 at 0.0000 0.0000 0.0000
Ac ×4 at 0.0000 0.5000 0.0000
Zn ×8 at 0.2500 0.7500 0.7500
Volume 116.8 Å³ per formula unit, formation energy -77 kJ/mol
Same arrangement of atoms: PmCdHg2, LiTbIn2, CaTmCd2, LaPrTl2

### Na18Ca8Ta16Si21S15O144
Space group P1 (No. 1), 222 atoms in the conventional cell
Cell: a = 8.942 Å, b = 15.193 Å, c = 22.708 Å, α = 88.67 °, β = 89.89 °, γ = 90.00 °
Na: neighbours 4 to 8 O at 2.19–3.05 Å
Ca: neighbours 6 O at 2.14–2.43 Å
Ta: neighbours 6 O at 1.83–2.32 Å
Si: neighbours 4 O at 1.54–1.74 Å
S: neighbours 4 O at 1.42–1.56 Å
O: neighbours 0 to 1 Si at 1.54–1.74 Å, 0 to 1 Ca at 2.14–2.43 Å, 0 to 4 Na at 2.19–3.05 Å, 0 to 1 S at 1.42–1.56 Å, 0 to 1 Ta at 1.83–2.32 Å
Volume 3084.2 Å³ per formula unit, formation energy -55464 kJ/mol